## Relaxed crystal structures (calculated, machine-learned potential, ±5 kJ/mol per atom)

### TiNI
Space group Pmmn (No. 59), 6 atoms in the conventional cell, origin choice 2
Cell: a = 3.508 Å, b = 3.933 Å, c = 8.859 Å
Ti ×2 at 0.2500 0.7500 0.4213; neighbours 4 N at 2.00–2.03 Å, 2 I at 2.79 Å
I ×2 at 0.7500 0.7500 0.1759; neighbours 2 Ti at 2.79 Å
N ×2 at 0.2500 0.2500 0.4634; neighbours 4 Ti at 2.00–2.03 Å
Volume 61.1 Å³ per formula unit, formation energy -348 kJ/mol

### CaAuBi
Space group F-43m (No. 216), 12 atoms in the conventional cell
Cell: a = 6.834 Å
Ca ×4 at 0.0000 0.5000 0.0000; neighbours 4 Au at 2.96 Å, 6 Bi at 3.42 Å
Bi ×4 at 0.0000 0.0000 0.0000; neighbours 4 Au at 2.96 Å, 6 Ca at 3.42 Å
Au ×4 at 0.7500 0.7500 0.2500; neighbours 4 Bi at 2.96 Å, 4 Ca at 2.96 Å
Volume 79.8 Å³ per formula unit, formation energy -205 kJ/mol

### LiMn2HP2O8
Space group P-1 (No. 2), 28 atoms in the conventional cell
Cell: a = 5.218 Å, b = 8.247 Å, c = 8.579 Å, α = 92.25 °, β = 96.34 °, γ = 108.07 °
Li ×2 at 0.3669 0.6809 0.1545; neighbours 5 O at 1.99–2.28 Å
Mn ×2 at 0.2501 0.5818 0.7783; neighbours 4 O at 1.99–2.09 Å
Mn ×2 at 0.7378 0.9067 0.5933; neighbours 6 O at 2.06–2.39 Å
P ×2 at 0.1410 0.2630 0.0710; neighbours 4 O at 1.52–1.60 Å
P ×2 at 0.7912 0.2520 0.5695; neighbours 4 O at 1.52–1.55 Å
H ×2 at 0.1230 0.0895 0.8703; neighbours 1 O at 0.99 Å
O ×2 at 0.8910 0.8840 0.8237; neighbours 1 P at 1.52 Å, 1 Mn at 2.09 Å
O ×2 at 0.6260 0.5766 0.8667; neighbours 1 P at 1.52 Å, 1 Mn at 2.04 Å, 1 Li at 2.14 Å
O ×2 at 0.0063 0.1687 0.5387; neighbours 1 P at 1.53 Å, 2 Mn at 2.06–2.28 Å
O ×2 at 0.8753 0.3037 0.0359; neighbours 1 P at 1.53 Å, 1 Li at 1.99 Å, 1 Mn at 2.09 Å
O ×2 at 0.3529 0.7108 0.5861; neighbours 1 P at 1.55 Å, 2 Mn at 2.03–2.15 Å
O ×2 at 0.2289 0.2083 0.9095; neighbours 1 H at 0.99 Å, 1 P at 1.60 Å, 1 Li at 2.16 Å
O ×2 at 0.4325 0.8814 0.3577; neighbours 1 P at 1.54 Å, 2 Mn at 2.24–2.39 Å, 1 Li at 2.28 Å
O ×2 at 0.0985 0.5903 0.3160; neighbours 1 P at 1.52 Å, 1 Mn at 1.99 Å, 1 Li at 2.07 Å
Volume 173.9 Å³ per formula unit, formation energy -3176 kJ/mol

### BaSrEu4O8
Space group Pmc2_1 (No. 26), 28 atoms in the conventional cell
Cell: a = 3.495 Å, b = 12.161 Å, c = 10.278 Å
Ba ×2 at 0.5000 0.6011 0.7494; neighbours 8 O at 2.72–2.92 Å
Sr ×2 at 0.0000 0.8972 0.2541; neighbours 8 O at 2.63–3.06 Å
Eu ×2 at 0.5000 0.1363 0.0758; neighbours 6 O at 2.24–2.39 Å
Eu ×2 at 0.0000 0.3590 0.9232; neighbours 6 O at 2.28–2.41 Å
Eu ×2 at 0.5000 0.6430 0.0807; neighbours 6 O at 2.31–2.36 Å
Eu ×2 at 0.0000 0.8662 0.9225; neighbours 6 O at 2.25–2.39 Å
O ×2 at 0.5000 0.0703 0.2868; neighbours 3 Eu at 2.31–2.37 Å, 2 Sr at 2.76 Å
O ×2 at 0.0000 0.4183 0.7120; neighbours 3 Eu at 2.29–2.33 Å, 2 Ba at 2.85 Å
O ×2 at 0.5000 0.7702 0.3726; neighbours 3 Eu at 2.38–2.41 Å, 2 Sr at 2.63 Å
O ×2 at 0.0000 0.7350 0.6222; neighbours 3 Eu at 2.34–2.39 Å, 2 Ba at 2.72 Å
O ×2 at 0.5000 0.4674 0.9850; neighbours 3 Eu at 2.28–2.35 Å, 2 Ba at 2.84–2.92 Å
O ×2 at 0.0000 0.0368 0.0069; neighbours 3 Eu at 2.24 Å, 2 Sr at 2.72–3.06 Å
O ×2 at 0.5000 0.8329 0.0765; neighbours 3 Eu at 2.31–2.39 Å, 2 Sr at 2.65 Å
O ×2 at 0.0000 0.6786 0.9322; neighbours 3 Eu at 2.28–2.36 Å, 2 Ba at 2.73 Å
Volume 218.4 Å³ per formula unit, formation energy -4486 kJ/mol

### MgHOF
Space group Pnma (No. 62), 16 atoms in the conventional cell
Cell: a = 10.053 Å, b = 3.069 Å, c = 4.596 Å
Mg ×4 at 0.1325 0.2500 0.4930; neighbours 3 F at 2.00–2.03 Å, 3 O at 2.04 Å
H ×4 at 0.9355 0.2500 0.0774; neighbours 1 O at 0.96 Å
O ×4 at 0.4530 0.2500 0.2175; neighbours 1 H at 0.96 Å, 3 Mg at 2.04 Å
F ×4 at 0.2076 0.7500 0.2532; neighbours 3 Mg at 2.00–2.03 Å
Volume 35.5 Å³ per formula unit, formation energy -1045 kJ/mol

### Y4Zn5Ge6
Space group Cmc2_1 (No. 36), 60 atoms in the conventional cell
Cell: a = 4.201 Å, b = 18.461 Å, c = 15.219 Å
Y ×4 at 0.0000 0.4820 0.7627; neighbours 8 Ge at 3.00–3.78 Å, 5 Zn at 3.14–3.81 Å, 6 Y at 3.67–4.20 Å
Y ×4 at 0.0000 0.3243 0.3179; neighbours 6 Ge at 2.89–2.94 Å, 5 Zn at 3.27–3.47 Å, 6 Y at 3.67–4.20 Å
Y ×4 at 0.0000 0.3321 0.9590; neighbours 6 Ge at 2.91–3.01 Å, 7 Zn at 3.30–3.49 Å, 6 Y at 3.75–4.20 Å
Y ×4 at 0.0000 0.4675 0.4997; neighbours 8 Ge at 3.00–3.60 Å, 5 Zn at 3.02–3.10 Å, 6 Y at 3.73–4.20 Å
Zn ×4 at 0.0000 0.1554 0.9909; neighbours 4 Ge at 2.49–2.71 Å, 2 Zn at 3.04 Å, 5 Y at 3.10–3.39 Å
Zn ×4 at 0.0000 0.1995 0.6383; neighbours 4 Ge at 2.53–2.65 Å, 2 Zn at 2.65–2.74 Å, 4 Y at 3.47–3.49 Å
Zn ×4 at 0.5000 0.3502 0.7812; neighbours 4 Ge at 2.49–2.71 Å, 5 Y at 3.23–3.44 Å
Zn ×4 at 0.0000 0.3481 0.6355; neighbours 4 Ge at 2.50–2.61 Å, 3 Zn at 2.74–3.04 Å, 2 Y at 3.02–3.14 Å
Zn ×4 at 0.0000 0.0647 0.5793; neighbours 4 Ge at 2.48–2.60 Å, 1 Zn at 2.65 Å, 6 Y at 3.02–3.81 Å
Ge ×4 at 0.0000 0.2724 0.4976; neighbours 4 Zn at 2.49–2.53 Å, 4 Y at 2.90–3.60 Å
Ge ×4 at 0.0000 0.0689 0.8575; neighbours 1 Ge at 2.50 Å, 1 Zn at 2.58 Å, 6 Y at 2.94–3.09 Å
Ge ×4 at 0.0000 0.2778 0.7761; neighbours 4 Zn at 2.49–2.55 Å, 4 Y at 2.89–3.78 Å
Ge ×4 at 0.5000 0.4401 0.9087; neighbours 1 Ge at 2.50 Å, 2 Zn at 2.55–2.60 Å, 6 Y at 3.00–3.15 Å
Ge ×4 at 0.5000 0.4324 0.6338; neighbours 5 Zn at 2.58–2.71 Å, 4 Y at 3.00–3.02 Å
Ge ×4 at 0.0000 0.3878 0.1446; neighbours 4 Zn at 2.48–2.65 Å, 4 Y at 2.89–3.46 Å
Volume 295.1 Å³ per formula unit, formation energy -912 kJ/mol

### MgHo5Mo2O12
Space group P1 (No. 1), 20 atoms in the conventional cell
Cell: a = 5.748 Å, b = 6.376 Å, c = 7.906 Å, α = 105.12 °, β = 97.06 °, γ = 109.68 °
Ho ×1 at 0.6807 0.3622 0.3627; neighbours 7 O at 2.20–2.55 Å
Ho ×1 at 0.3116 0.6100 0.6750; neighbours 6 O at 2.21–2.31 Å
Ho ×1 at 0.7349 0.3390 0.7880; neighbours 7 O at 2.18–2.70 Å
Ho ×1 at 0.2648 0.6501 0.2041; neighbours 7 O at 2.17–2.72 Å
Ho ×1 at 0.0415 0.0031 0.5169; neighbours 7 O at 2.20–3.18 Å
Mg ×1 at 0.7262 0.6318 0.1363; neighbours 5 O at 1.92–2.13 Å
Mo ×1 at 0.7805 0.0069 0.0021; neighbours 6 O at 2.05–2.18 Å, 1 Mo at 2.43 Å
Mo ×1 at 0.2038 0.0111 0.9952; neighbours 6 O at 1.97–2.17 Å, 1 Mo at 2.43 Å
O ×1 at 0.6159 0.6423 0.8998; neighbours 1 Mg at 1.92 Å, 1 Mo at 2.07 Å, 2 Ho at 2.25–2.27 Å
O ×1 at 0.1105 0.6592 0.9037; neighbours 1 Mo at 2.02 Å, 3 Ho at 2.27–2.45 Å
O ×1 at 0.3835 0.3515 0.1197; neighbours 1 Mo at 1.97 Å, 1 Mg at 2.13 Å, 2 Ho at 2.20–2.38 Å
O ×1 at 0.8641 0.3788 0.0995; neighbours 1 Mg at 2.00 Å, 1 Mo at 2.15 Å, 3 Ho at 2.25–2.46 Å
O ×1 at 0.4289 0.3039 0.5578; neighbours 4 Ho at 2.26–2.32 Å
O ×1 at 0.9272 0.3055 0.5671; neighbours 4 Ho at 2.18–2.27 Å
O ×1 at 0.6560 0.7190 0.3839; neighbours 1 Mg at 2.02 Å, 3 Ho at 2.24–2.34 Å
O ×1 at 0.1244 0.6830 0.4480; neighbours 4 Ho at 2.17–2.55 Å
O ×1 at 0.9737 0.0427 0.8026; neighbours 2 Mo at 1.99–2.05 Å, 2 Ho at 2.30–2.70 Å
O ×1 at 0.0187 0.9464 0.1974; neighbours 1 Mg at 2.03 Å, 2 Mo at 2.08–2.13 Å, 2 Ho at 2.44–2.72 Å
O ×1 at 0.4656 0.0109 0.8203; neighbours 2 Mo at 2.17–2.18 Å, 3 Ho at 2.24–3.18 Å
O ×1 at 0.5129 0.9906 0.1680; neighbours 2 Mo at 2.13–2.17 Å, 2 Ho at 2.26 Å
Volume 256.2 Å³ per formula unit, formation energy -6154 kJ/mol

### NdAlGe2O7
Space group P2_1/c (No. 14), 44 atoms in the conventional cell
Cell: a = 7.188 Å, b = 6.506 Å, c = 12.678 Å, β = 117.51 °
Nd ×4 at 0.7369 0.8528 0.4738; neighbours 9 O at 2.34–2.69 Å
Al ×4 at 0.7127 0.6027 0.2300; neighbours 5 O at 1.78–1.92 Å
Ge ×4 at 0.7097 0.1569 0.9516; neighbours 4 O at 1.70–1.77 Å
Ge ×4 at 0.1981 0.5898 0.2799; neighbours 4 O at 1.74–1.80 Å
O ×4 at 0.9280 0.6223 0.1972; neighbours 1 Ge at 1.74 Å, 1 Al at 1.78 Å, 1 Nd at 2.52 Å
O ×4 at 0.3405 0.8182 0.3128; neighbours 1 Ge at 1.74 Å, 1 Al at 1.92 Å, 1 Nd at 2.64 Å
O ×4 at 0.2767 0.3845 0.2222; neighbours 1 Ge at 1.74 Å, 1 Al at 1.92 Å, 1 Nd at 2.45 Å
O ×4 at 0.0918 0.8240 0.5236; neighbours 1 Ge at 1.70 Å, 2 Nd at 2.34–2.43 Å
O ×4 at 0.2521 0.9979 0.9258; neighbours 2 Ge at 1.76–1.80 Å, 1 Nd at 2.62 Å
O ×4 at 0.4951 0.6628 0.0845; neighbours 1 Ge at 1.77 Å, 1 Al at 1.83 Å, 2 Nd at 2.50–2.69 Å
O ×4 at 0.2984 0.0508 0.1353; neighbours 1 Ge at 1.73 Å, 1 Al at 1.78 Å, 1 Nd at 2.35 Å
Volume 131.5 Å³ per formula unit, formation energy -2979 kJ/mol